# Crystal structures (computed, machine-learned potential, ±1.2 kcal/mol per atom)

### Ca3H12GeS2O17
Space group P6_3/mmc (No. 194), 70 atoms in the conventional cell
Cell: a = 8.456 Å, c = 10.787 Å
Ca ×6 at 0.3035 0.1518 0.2500; neighbours 8 O at 2.33–2.61 Å
Ge ×2 at 0.0000 0.0000 0.5000; neighbours 6 O at 1.89 Å
H ×12 at 0.1561 0.8439 0.4401; neighbours 1 O at 0.97 Å
H ×12 at 0.5508 0.1016 0.8191; neighbours 1 O at 0.97 Å
S ×4 at 0.3333 0.6667 0.9744; neighbours 4 O at 1.47 Å
O ×4 at 0.3333 0.6667 0.3887; neighbours 1 S at 1.48 Å
O ×12 at 0.4766 0.2383 0.4312; neighbours 1 S at 1.47 Å, 1 Ca at 2.33 Å
O ×12 at 0.1008 0.8992 0.3904; neighbours 1 H at 0.97 Å, 1 Ge at 1.89 Å, 2 Ca at 2.48 Å
O ×6 at 0.5079 0.0159 0.7500; neighbours 2 H at 0.97 Å, 2 Ca at 2.61 Å
Volume 334.0 Å³ per formula unit, formation energy -1484 kcal/mol

### WH12N3O3F5
Space group Pbca (No. 61), 192 atoms in the conventional cell
Cell: a = 7.280 Å, b = 17.560 Å, c = 15.036 Å
H ×8 at 0.3940 0.7215 0.3648; neighbours 1 N at 1.01 Å
H ×8 at 0.4713 0.6856 0.2152; neighbours 1 N at 1.04 Å
H ×8 at 0.3242 0.7864 0.2955; neighbours 1 N at 1.01 Å
H ×8 at 0.5320 0.7902 0.3348; neighbours 1 N at 1.01 Å
H ×8 at 0.2130 0.7478 0.0077; neighbours 1 F at 0.94 Å
H ×8 at 0.9764 0.9702 0.0768; neighbours 1 O at 0.98 Å
H ×8 at 0.3448 0.8768 0.1504; neighbours 1 F at 0.97 Å
H ×8 at 0.3050 0.9871 0.8006; neighbours 1 N at 1.02 Å
H ×8 at 0.4284 0.5517 0.2170; neighbours 1 N at 1.05 Å
H ×8 at 0.5244 0.6590 0.1113; neighbours 1 N at 1.02 Å
H ×8 at 0.5235 0.4945 0.2958; neighbours 1 N at 1.02 Å
H ×8 at 0.3836 0.4556 0.2211; neighbours 1 N at 1.02 Å
W ×8 at 0.1689 0.5733 0.9809; neighbours 3 O at 1.72–1.89 Å, 3 F at 1.99–2.37 Å
N ×8 at 0.4339 0.7539 0.3125; neighbours 3 H at 1.01 Å
N ×8 at 0.5041 0.6397 0.1745; neighbours 2 H at 1.02–1.04 Å, 1 F at 1.44 Å
N ×8 at 0.4109 0.5035 0.2575; neighbours 4 H at 1.02–1.05 Å
O ×8 at 0.0199 0.6051 0.8989; neighbours 1 W at 1.73 Å
O ×8 at 0.3567 0.5453 0.9002; neighbours 1 H at 0.98 Å, 1 W at 1.89 Å
O ×8 at 0.2413 0.6564 0.0300; neighbours 1 W at 1.72 Å
F ×8 at 0.9618 0.5451 0.0603; neighbours 2 W at 1.99–2.37 Å
F ×8 at 0.1895 0.6246 0.2972; neighbours 1 N at 1.44 Å
F ×8 at 0.1970 0.7996 0.9927; neighbours 1 H at 0.94 Å
F ×8 at 0.2942 0.5025 0.0640; neighbours 1 W at 1.99 Å
F ×8 at 0.7414 0.8710 0.3098; neighbours 1 H at 0.97 Å
Volume 240.3 Å³ per formula unit, formation energy -610 kcal/mol

### WO2
Space group P1 (No. 1), 102 atoms in the conventional cell
Cell: a = 10.510 Å, b = 10.917 Å, c = 11.447 Å, α = 91.06 °, β = 92.56 °, γ = 90.87 °
W: neighbours 3 to 7 O at 1.70–2.81 Å, 0 to 5 W at 2.41–2.89 Å
O: neighbours 1 to 5 W at 1.70–2.81 Å
Volume 38.6 Å³ per formula unit, formation energy -114 kcal/mol

### FeOF
Space group Pmc2_1 (No. 26), 12 atoms in the conventional cell
Cell: a = 3.027 Å, b = 6.517 Å, c = 6.515 Å
Fe ×2 at 0.5000 0.2754 0.9835; neighbours 3 O at 1.89 Å, 3 F at 2.07–2.09 Å
Fe ×2 at 0.0000 0.2597 0.5231; neighbours 3 O at 1.89 Å, 3 F at 2.06–2.11 Å
O ×2 at 0.0000 0.5495 0.4989; neighbours 3 Fe at 1.90 Å
O ×2 at 0.5000 0.2393 0.6958; neighbours 3 Fe at 1.89 Å
F ×2 at 0.0000 0.0548 0.9995; neighbours 3 Fe at 2.06–2.09 Å
F ×2 at 0.5000 0.2376 0.2991; neighbours 3 Fe at 2.07–2.11 Å
Volume 32.1 Å³ per formula unit, formation energy -146 kcal/mol